# Relaxed crystal structures (calculated, machine-learned potential, ±5 kJ/mol per atom)

### MgZn2Fe4O8
Space group P1 (No. 1), 15 atoms in the conventional cell
Cell: a = 5.730 Å, b = 5.830 Å, c = 5.925 Å, α = 104.91 °, β = 104.80 °, γ = 118.27 °
Mg ×1 at 0.5079 0.6574 0.6362; neighbours 6 O at 2.04–2.11 Å
Zn ×1 at 0.1383 0.0312 0.1329; neighbours 3 O at 1.88 Å
Zn ×1 at 0.2602 0.9128 0.6292; neighbours 6 O at 2.06–2.14 Å
Fe ×1 at 0.4870 0.6839 0.1365; neighbours 6 O at 1.98–2.20 Å
Fe ×1 at 0.7664 0.4039 0.6358; neighbours 6 O at 2.06–2.19 Å, 1 Fe at 2.38 Å
Fe ×1 at 0.7855 0.3836 0.1310; neighbours 6 O at 1.97–2.28 Å
Fe ×1 at 0.0093 0.1663 0.6346; neighbours 6 O at 2.06–2.18 Å, 1 Fe at 2.38 Å
O ×1 at 0.7921 0.6970 0.4603; neighbours 1 Mg at 2.10 Å, 1 Zn at 2.14 Å, 4 Fe at 2.18–2.28 Å
O ×1 at 0.2193 0.6204 0.7978; neighbours 3 Fe at 2.01–2.11 Å, 1 Mg at 2.07 Å, 1 Zn at 2.14 Å
O ×1 at 0.2215 0.6202 0.3069; neighbours 2 Fe at 1.97 Å, 1 Zn at 2.09 Å, 1 Mg at 2.09 Å
O ×1 at 0.7169 0.1173 0.2995; neighbours 4 Fe at 2.00–2.10 Å
O ×1 at 0.7703 0.6681 0.9641; neighbours 1 Zn at 1.88 Å, 1 Mg at 2.10 Å, 3 Fe at 2.14–2.16 Å
O ×1 at 0.3358 0.2356 0.9681; neighbours 2 Zn at 1.88–2.14 Å, 3 Fe at 2.12–2.16 Å
O ×1 at 0.3209 0.2231 0.4994; neighbours 2 Zn at 1.88–2.06 Å, 1 Mg at 2.04 Å, 2 Fe at 2.06 Å
O ×1 at 0.7205 0.1104 0.7990; neighbours 3 Fe at 2.00–2.12 Å, 1 Mg at 2.11 Å, 1 Zn at 2.11 Å
Volume 151.0 Å³ per formula unit, formation energy -2516 kJ/mol

### Ho3Ge4
Space group Cmcm (No. 63), 28 atoms in the conventional cell
Cell: a = 4.019 Å, b = 10.529 Å, c = 14.085 Å
Ho ×4 at 0.0000 0.4537 0.2500; neighbours 9 Ge at 2.86–3.55 Å, 8 Ho at 3.69–4.02 Å
Ho ×8 at 0.5000 0.3306 0.5969; neighbours 9 Ge at 2.94–3.74 Å, 9 Ho at 3.69–4.49 Å
Ge ×4 at 0.0000 0.5000 0.5000; neighbours 4 Ge at 2.82 Å, 8 Ho at 3.01–3.74 Å
Ge ×4 at 0.5000 0.2252 0.2500; neighbours 2 Ge at 2.58 Å, 7 Ho at 2.86–3.13 Å
Ge ×8 at 0.5000 0.3803 0.3915; neighbours 3 Ge at 2.58–2.82 Å, 6 Ho at 2.93–3.05 Å
Volume 149.0 Å³ per formula unit, formation energy -586 kJ/mol

### SrMgSb2O6
Space group P312 (No. 149), 10 atoms in the conventional cell
Cell: a = 5.469 Å, c = 5.942 Å
Sr ×1 at 0.0000 0.0000 0.0000; neighbours 6 O at 2.59 Å
Mg ×1 at 0.0000 0.0000 0.5000; neighbours 6 O at 2.09 Å
Sb ×1 at 0.3333 0.6667 0.5000; neighbours 6 O at 2.30 Å
Sb ×1 at 0.6667 0.3333 0.5000; neighbours 6 O at 2.01 Å
O ×6 at 0.3448 0.3027 0.6839; neighbours 2 Sb at 2.01–2.30 Å, 1 Mg at 2.09 Å, 1 Sr at 2.59 Å
Volume 153.9 Å³ per formula unit, formation energy -1999 kJ/mol

### Li3ZnCPO7
Space group P2_1/m (No. 11), 26 atoms in the conventional cell
Cell: a = 4.883 Å, b = 6.289 Å, c = 8.392 Å, β = 95.08 °
Li ×2 at 0.2890 0.7500 0.8944; neighbours 4 O at 1.86–2.11 Å
Li ×4 at 0.7619 0.9896 0.7391; neighbours 5 O at 2.08–2.23 Å
Zn ×2 at 0.2763 0.2500 0.6502; neighbours 5 O at 2.00–2.11 Å
P ×2 at 0.2335 0.7500 0.5894; neighbours 4 O at 1.52–1.55 Å
C ×2 at 0.1903 0.2500 0.9573; neighbours 3 O at 1.27–1.30 Å
O ×2 at 0.4435 0.2500 0.9341; neighbours 1 C at 1.27 Å, 1 Li at 1.86 Å
O ×2 at 0.8911 0.7500 0.9007; neighbours 1 C at 1.29 Å, 3 Li at 1.95–2.09 Å
O ×2 at 0.0097 0.2500 0.8342; neighbours 1 C at 1.30 Å, 1 Zn at 2.11 Å, 2 Li at 2.15 Å
O ×4 at 0.3409 0.9395 0.6923; neighbours 1 P at 1.54 Å, 1 Zn at 2.00 Å, 2 Li at 2.08–2.11 Å
O ×2 at 0.9155 0.7500 0.5733; neighbours 1 P at 1.55 Å, 1 Zn at 2.02 Å, 2 Li at 2.23 Å
O ×2 at 0.6709 0.2500 0.5781; neighbours 1 P at 1.52 Å, 1 Zn at 2.07 Å, 2 Li at 2.14 Å
Volume 128.4 Å³ per formula unit, formation energy -2858 kJ/mol

### PbS
Space group C2 (No. 5), 8 atoms in the conventional cell
Cell: a = 5.890 Å, b = 5.898 Å, c = 22.255 Å, β = 95.33 °
Pb ×4 at 0.7273 0.9967 0.9354; neighbours 5 S at 2.63–3.04 Å
S ×4 at 0.2311 0.9829 0.9459; neighbours 5 Pb at 2.63–3.04 Å
Volume 192.4 Å³ per formula unit, formation energy -69 kJ/mol

### Fe9Co7
Space group Pm-3m (No. 221), 16 atoms in the conventional cell
Cell: a = 5.673 Å
Fe ×8 at 0.2498 0.2498 0.2498; neighbours 7 Co at 2.45 Å, 7 Fe at 2.46–2.84 Å
Fe ×1 at 0.5000 0.5000 0.5000; neighbours 8 Fe at 2.46 Å, 6 Co at 2.84 Å
Co ×3 at 0.5000 0.0000 0.0000; neighbours 8 Fe at 2.46 Å, 6 Co at 2.84 Å
Co ×3 at 0.0000 0.5000 0.5000; neighbours 10 Fe at 2.46–2.84 Å, 4 Co at 2.84 Å
Co ×1 at 0.0000 0.0000 0.0000; neighbours 8 Fe at 2.45 Å, 6 Co at 2.84 Å
Volume 182.6 Å³ per formula unit, formation energy -159 kJ/mol